Crystal structures (computed, ±0.05 eV per atom)

Li3Cu4TiO8
Space group C2/m (No. 12), 32 atoms in the conventional cell
Cell: a = 10.648 Å, b = 5.705 Å, c = 5.594 Å, β = 120.35 °
Li ×4 at 0.7500 0.2500 0.5000; neighbours 6 O at 2.10–2.13 Å
Li ×2 at 0.0000 0.0000 0.0000; neighbours 4 O at 2.06 Å
Ti ×2 at 0.0000 0.5000 0.5000; neighbours 6 O at 1.96–2.00 Å
Cu ×2 at 0.0000 0.5000 0.0000; neighbours 4 O at 1.90 Å
Cu ×2 at 0.0000 0.0000 0.5000; neighbours 6 O at 1.93–2.11 Å
Cu ×4 at 0.7500 0.2500 0.0000; neighbours 4 O at 1.94 Å
O ×4 at 0.7836 0.5000 0.2612; neighbours 2 Cu at 1.94 Å, 1 Ti at 2.00 Å, 2 Li at 2.10 Å
O ×8 at 0.9795 0.2692 0.7370; neighbours 2 Cu at 1.90–2.11 Å, 1 Ti at 1.96 Å, 2 Li at 2.06–2.11 Å
O ×4 at 0.7910 0.0000 0.2655; neighbours 3 Cu at 1.93 Å, 2 Li at 2.13 Å
Volume 146.6 Å³ per formula unit, formation energy -26.20 eV per formula unit

---

PdSi7N10
Space group Pc (No. 7), 36 atoms in the conventional cell
Cell: a = 6.676 Å, b = 6.859 Å, c = 9.636 Å, β = 104.07 °
Si ×2 at 0.5412 0.4814 0.8240; neighbours 4 N at 1.69–1.78 Å, 1 Si at 2.53 Å
Si ×2 at 0.3524 0.5190 0.0205; neighbours 4 N at 1.69–1.76 Å, 1 Si at 2.53 Å
Si ×2 at 0.1158 0.9030 0.0740; neighbours 4 N at 1.71–1.78 Å
Si ×2 at 0.6562 0.8619 0.9886; neighbours 4 N at 1.67–1.76 Å
Si ×2 at 0.8464 0.1185 0.8117; neighbours 4 N at 1.69–1.83 Å
Si ×2 at 0.3000 0.1215 0.8822; neighbours 4 N at 1.70–1.73 Å
Si ×2 at 0.4853 0.8665 0.6862; neighbours 4 N at 1.71–1.73 Å
Pd ×2 at 0.9708 0.4084 0.6834; neighbours 4 N at 2.08–2.62 Å
N ×2 at 0.7476 0.3453 0.8118; neighbours 2 Si at 1.69 Å, 1 Pd at 2.20 Å
N ×2 at 0.5506 0.6393 0.9674; neighbours 3 Si at 1.67–1.74 Å
N ×2 at 0.3268 0.3675 0.8700; neighbours 3 Si at 1.70–1.78 Å, 1 Pd at 2.62 Å
N ×2 at 0.1574 0.6629 0.0438; neighbours 2 Si at 1.69 Å, 1 Pd at 2.10 Å
N ×2 at 0.2881 0.0036 0.7239; neighbours 3 Si at 1.71–1.74 Å
N ×2 at 0.4489 0.6200 0.6715; neighbours 3 Si at 1.71–1.73 Å
N ×2 at 0.8809 0.8779 0.1291; neighbours 3 Si at 1.76–1.83 Å, 1 Pd at 2.08 Å
N ×2 at 0.0770 0.0709 0.9359; neighbours 3 Si at 1.73 Å
N ×2 at 0.6996 0.9173 0.8231; neighbours 3 Si at 1.71–1.73 Å
N ×2 at 0.4975 0.0405 0.0222; neighbours 3 Si at 1.70–1.73 Å
Volume 214.0 Å³ per formula unit, formation energy -15.77 eV per formula unit

* * *

Crystal structures (±5 kJ/mol per atom)

HfMn2
Space group P6_3/mmc (No. 194), 24 atoms in the conventional cell
Cell: a = 4.959 Å, c = 16.313 Å
Hf ×4 at 0.0000 0.0000 0.4067; neighbours 12 Mn at 2.91 Å, 4 Hf at 3.04 Å
Hf ×4 at 0.3333 0.6667 0.6562; neighbours 12 Mn at 2.90–2.92 Å, 4 Hf at 3.04–3.06 Å
Mn ×4 at 0.3333 0.6667 0.3735; neighbours 6 Mn at 2.49–2.51 Å, 6 Hf at 2.90 Å
Mn ×6 at 0.5000 0.5000 0.5000; neighbours 6 Mn at 2.48–2.51 Å, 6 Hf at 2.91 Å
Mn ×6 at 0.1623 0.8377 0.2500; neighbours 6 Mn at 2.41–2.55 Å, 6 Hf at 2.91 Å
Volume 43.4 Å³ per formula unit, formation energy -76 kJ/mol

SrSb2O6
Space group P-31m (No. 162), 9 atoms in the conventional cell
Cell: a = 5.261 Å, c = 5.344 Å
Sr ×1 at 0.0000 0.0000 0.0000; neighbours 6 O at 2.53 Å
Sb ×2 at 0.3333 0.6667 0.5000; neighbours 6 O at 1.98 Å
O ×6 at 0.3775 0.3775 0.7055; neighbours 2 Sb at 1.98 Å, 1 Sr at 2.53 Å
Volume 128.1 Å³ per formula unit, formation energy -1894 kJ/mol